## Relaxed crystal structures (calculated, machine-learned potential, ±0.7 kcal/mol per atom)

ZnLa2SnO6
Space group R-3 (No. 148), 30 atoms in the conventional cell
Cell: a = 5.723 Å, c = 13.575 Å
La ×6 at 0.6667 0.3333 0.0831; neighbours 12 O at 2.37–3.35 Å
Zn ×3 at 0.6667 0.3333 0.8333; neighbours 6 O at 2.08 Å
Sn ×3 at 0.0000 0.0000 0.0000; neighbours 6 O at 2.04 Å
O ×18 at 0.0063 0.5882 0.7502; neighbours 1 Sn at 2.04 Å, 1 Zn at 2.08 Å, 4 La at 2.37–3.35 Å
Volume 128.4 Å³ per formula unit, formation energy -660 kcal/mol

MoNSe
Space group P4/nmm (No. 129), 6 atoms in the conventional cell, origin choice 2
Cell: a = 3.382 Å, c = 7.952 Å
Mo ×2 at 0.7500 0.7500 0.1380; neighbours 4 N at 2.02 Å, 4 Se at 2.82 Å
Se ×2 at 0.7500 0.7500 0.6738; neighbours 4 Mo at 2.82 Å
N ×2 at 0.7500 0.2500 0.0000; neighbours 4 Mo at 2.02 Å
Volume 45.5 Å³ per formula unit, formation energy -7 kcal/mol